## Crystal structures (computed, from a machine-learned potential, ±0.05 eV/atom)

### MgCe2Zn
Space group P4/mmm (No. 123), 4 atoms in the conventional cell
Cell: a = 3.758 Å, c = 7.656 Å
Ce ×2 at 0.0000 0.0000 0.7695
Mg ×1 at 0.5000 0.5000 0.5000
Zn ×1 at 0.5000 0.5000 0.0000
Volume 108.2 Å³ per formula unit, formation energy -0.206 eV/atom
Same arrangement of atoms: MgLa2Al, Ca2CdTl, BeCo2Si, Ca2TlIn

---

### Rb2Sb4S7
Space group P2_1/c (No. 14), 26 atoms in the conventional cell
Cell: a = 7.048 Å, b = 12.249 Å, c = 10.626 Å, β = 128.54 °
Rb ×4 at 0.3544 0.5638 0.6492
Sb ×4 at 0.1708 0.6537 0.9498
Sb ×4 at 0.9055 0.8624 0.6505
S ×4 at 0.3263 0.7297 0.3496
S ×4 at 0.8813 0.9640 0.2172
S ×2 at 0.5000 0.0000 0.5000
S ×4 at 0.8185 0.7989 0.8256
Volume 358.7 Å³ per formula unit, formation energy -0.641 eV/atom

---

### Eu2H3P3O9
Space group P-1 (No. 2), 34 atoms in the conventional cell
Cell: a = 7.040 Å, b = 8.186 Å, c = 9.210 Å, α = 71.26 °, β = 68.78 °, γ = 64.93 °
Eu ×2 at 0.1644 0.7689 0.9079
Eu ×2 at 0.7738 0.7553 0.6905
P ×2 at 0.3758 0.2832 0.9460
P ×2 at 0.3326 0.7910 0.5435
P ×2 at 0.9470 0.2705 0.7222
H ×2 at 0.4722 0.1637 0.8408
H ×2 at 0.4478 0.6249 0.4930
H ×2 at 0.7668 0.2696 0.6933
O ×2 at 0.3314 0.4772 0.8535
O ×2 at 0.3324 0.9389 0.3959
O ×2 at 0.0160 0.0965 0.8476
O ×2 at 0.1058 0.7907 0.6457
O ×2 at 0.4405 0.7973 0.6583
O ×2 at 0.8657 0.4324 0.8055
O ×2 at 0.1702 0.2455 0.0608
O ×2 at 0.5237 0.2311 0.0544
O ×2 at 0.1144 0.2843 0.5655
Volume 219.6 Å³ per formula unit, formation energy -2.440 eV/atom

---

### K3CeCl6
Space group Fm-3m (No. 225), 40 atoms in the conventional cell
Cell: a = 11.240 Å
K ×8 at 0.7500 0.7500 0.2500
K ×4 at 0.0000 0.0000 0.5000
Ce ×4 at 0.5000 0.5000 0.0000
Cl ×24 at 0.0000 0.0000 0.2415
Volume 355.0 Å³ per formula unit, formation energy -2.332 eV/atom
Same arrangement of atoms: K3SbBr6, K3TlCl6, K3TlF6, Cs3PrCl6